Lowest-energy products of mixtures of solids, 0 K (computed)

SnF4 + AsF5: no products of lower energy found

Hg2F2 + NdF3: no products of lower energy found

* * *

5 GeO2 + 10 Ba = 2 BaGe2 + 5 BaO + Ba3GeO5   -27.94 ± 0.5 eV
K2Se + In: no products of lower energy found
ZrCl4 + PCl3: no products of lower energy found
KF + In: no products of lower energy found
7 Sb2Se3 + 19 Rh2Se3 = 8 Rh3Se8 + 14 RhSbSe   -11.12 ± 1.2 eV
CaF2 + Mg: no products of lower energy found

* * *

Ir2S3 + TiS2: no products of lower energy found

Nd2S3 + Ag: no products of lower energy found

Pm2Se3 + Pb: no products of lower energy found

YBr3 + Ga: no products of lower energy found

NiF2 + CsF -> CsNiF3
Formation energies (kJ/mol): NiF2 -660; CsF -555; CsNiF3 -1261.
ΔE = 1×(-1261) − 1×(-660) − 1×(-555) = -46 ± 4 kJ/mol

BaS + Sm: no products of lower energy found

TbBr3 + HfBr4: no products of lower energy found

SrSe + Th: no products of lower energy found